Eu2O3 with oxides of group 5 (calculated, machine-learned potential, ±0.1 eV)

element  reaction                  energy per formula unit of product (eV)  change in volume (%)
V        V2O5 + Eu2O3 → 2 EuVO4    -1.36                                    -1.2
Nb       Nb2O5 + Eu2O3 → 2 EuNbO4  -1.03                                    -6.7
Ta       Ta2O5 + Eu2O3 → 2 EuTaO4  -0.97                                    -6.6

* * *

EuS with sulfides of the lanthanides (±0.16 eV)

{"element": "La", "reaction": "La2S3 + EuS → La2EuS4", "energy per formula unit of product (eV)": "-0.16", "change in volume (%)": "-6.0"}
{"element": "Pr", "reaction": "Pr2S3 + EuS → Pr2EuS4", "energy per formula unit of product (eV)": "-0.11", "change in volume (%)": "-6.1"}
{"element": "Nd", "reaction": "Nd2S3 + EuS → Nd2EuS4", "energy per formula unit of product (eV)": "-0.09", "change in volume (%)": "-6.2"}
{"element": "Sm", "reaction": "Sm2S3 + EuS → Sm2EuS4", "energy per formula unit of product (eV)": "-0.05", "change in volume (%)": "-6.3"}
{"element": "Gd", "reaction": "Gd2S3 + EuS → EuGd2S4", "energy per formula unit of product (eV)": "0.00", "change in volume (%)": "-6.2"}
{"element": "Tb", "reaction": "Tb2S3 + EuS → Tb2EuS4", "energy per formula unit of product (eV)": "0.04", "change in volume (%)": "-6.2"}
{"element": "Dy", "reaction": "Dy2S3 + EuS → EuDy2S4", "energy per formula unit of product (eV)": "-0.21", "change in volume (%)": "5.5"}
{"element": "Ho", "reaction": "Ho2S3 + EuS → EuHo2S4", "energy per formula unit of product (eV)": "-0.27", "change in volume (%)": "5.7"}
{"element": "Er", "reaction": "Er2S3 + EuS → EuEr2S4", "energy per formula unit of product (eV)": "-0.33", "change in volume (%)": "5.7"}
{"element": "Lu", "reaction": "Lu2S3 + EuS → EuLu2S4", "energy per formula unit of product (eV)": "0.28", "change in volume (%)": "-16.4"}